Crystal structures of NaC2NO3 (calculated, machine-learned potential, ±7 meV/atom)

A) P2_1/c, 85.5 Å³ per formula unit, relative energy 173 meV/atom
   Na: 7 O at 2.29–3.03 Å
   C: 1 O at 1.20 Å, 1 N at 1.44 Å, 1 C at 1.54 Å
   C: 2 O at 1.24 Å, 1 C at 1.54 Å
   N: 1 N at 1.24 Å, 1 C at 1.44 Å
   O: 1 C at 1.20 Å, 1 Na at 2.45 Å
   O: 1 C at 1.24 Å, 3 Na at 2.29–3.03 Å
   O: 1 C at 1.25 Å, 3 Na at 2.38–2.49 Å
B) P2_1/c, 93.5 Å³ per formula unit, relative energy 0 meV/atom
   Na: 5 O at 2.32–2.43 Å, 1 N at 2.67 Å
   C: 1 O at 1.16 Å, 1 N at 1.22 Å
   C: 2 O at 1.24 Å, 1 N at 1.44 Å
   N: 2 C at 1.22–1.44 Å, 1 Na at 2.67 Å
   O: 1 C at 1.16 Å
   O: 1 C at 1.25 Å, 3 Na at 2.34–2.43 Å
   O: 1 C at 1.24 Å, 2 Na at 2.32–2.35 Å


Crystal structures of NaCN (±1.9 kJ/mol)

1) Cm, 51.9 Å³ per formula unit, relative energy 10.3 kJ/mol
   Na: 4 N at 2.52–2.60 Å
   C: 1 N at 1.18 Å
   N: 1 C at 1.18 Å, 4 Na at 2.52–2.60 Å
2) Pmmn, 46.9 Å³ per formula unit, relative energy 0.0 kJ/mol
   Na: 4 N at 2.47–2.73 Å
   C: 1 N at 1.17 Å
   N: 1 C at 1.17 Å, 4 Na at 2.47–2.73 Å
3) Imm2, 47.3 Å³ per formula unit, relative energy 1.4 kJ/mol
   Na: 4 N at 2.47–2.82 Å
   C: 1 N at 1.17 Å
   N: 1 C at 1.17 Å, 4 Na at 2.47–2.82 Å